## Relaxed crystal structure (computed, from a machine-learned potential, ±0.03 eV/atom)

### NaV2S4
Space group Pm (No. 6), 7 atoms in the conventional cell
Cell: a = 5.731 Å, b = 3.293 Å, c = 7.398 Å, β = 110.20 °
Na ×1 at 0.6582 0.0000 0.4889
V ×1 at 0.9721 0.5000 0.9980
V ×1 at 0.5262 0.0000 0.9890
S ×1 at 0.5661 0.5000 0.7742
S ×1 at 0.4147 0.5000 0.1813
S ×1 at 0.0832 0.0000 0.8062
S ×1 at 0.9295 0.0000 0.2124
Volume 131.0 Å³ per formula unit, formation energy -1.105 eV/atom